Relaxed crystal structures (calculated, machine-learned potential, ±0.05 eV/atom)

### NaLiSO4
Space group P31c (No. 159), 42 atoms in the conventional cell
Cell: a = 7.566 Å, c = 9.789 Å
Na ×6 at 0.9734 0.4540 0.4901; neighbours 7 O at 2.33–2.94 Å
Li ×6 at 0.0363 0.7904 0.7610; neighbours 4 O at 1.89–2.03 Å
S ×2 at 0.0000 0.0000 0.0013; neighbours 4 O at 1.47–1.50 Å
S ×2 at 0.6667 0.3333 0.1954; neighbours 4 O at 1.47 Å
S ×2 at 0.3333 0.6667 0.2638; neighbours 4 O at 1.47 Å
O ×6 at 0.4772 0.3188 0.8150; neighbours 1 S at 1.47 Å, 1 Li at 1.89 Å, 1 Na at 2.33 Å
O ×2 at 0.0000 0.0000 0.1546; neighbours 1 S at 1.50 Å, 3 Li at 2.03 Å
O ×2 at 0.6667 0.3333 0.3452; neighbours 1 S at 1.47 Å, 3 Na at 2.47 Å
O ×2 at 0.3333 0.6667 0.1137; neighbours 1 S at 1.47 Å, 3 Na at 2.36 Å
O ×6 at 0.7884 0.8869 0.9514; neighbours 1 S at 1.47 Å, 1 Li at 2.01 Å, 2 Na at 2.38–2.94 Å
O ×6 at 0.7706 0.5447 0.1431; neighbours 1 S at 1.48 Å, 1 Li at 1.91 Å, 2 Na at 2.42–2.68 Å
Volume 80.9 Å³ per formula unit, formation energy -2.122 eV/atom

### BaCu9Si4
Space group I4/mcm (No. 140), 56 atoms in the conventional cell
Cell: a = 8.179 Å, c = 11.686 Å
Ba ×4 at 0.5000 0.5000 0.2500; neighbours 16 Cu at 3.34–3.41 Å, 8 Si at 3.41 Å
Cu ×16 at 0.2050 0.9359 0.5000; neighbours 6 Cu at 2.47–2.67 Å, 4 Si at 2.53–2.57 Å, 2 Ba at 3.41 Å
Cu ×16 at 0.3775 0.1225 0.1823; neighbours 4 Si at 2.45–2.60 Å, 6 Cu at 2.55–2.83 Å, 2 Ba at 3.34 Å
Cu ×4 at 0.0000 0.5000 0.5000; neighbours 4 Si at 2.43 Å, 8 Cu at 2.47–2.56 Å
Si ×16 at 0.6755 0.1755 0.1147; neighbours 9 Cu at 2.43–2.60 Å, 2 Ba at 3.41 Å
Volume 195.4 Å³ per formula unit, formation energy -0.198 eV/atom

### CaTb2O4
Space group Pnma (No. 62), 28 atoms in the conventional cell
Cell: a = 9.682 Å, b = 3.403 Å, c = 11.707 Å
Ca ×4 at 0.2540 0.2500 0.6470; neighbours 8 O at 2.44–3.02 Å
Tb ×4 at 0.0660 0.2500 0.3839; neighbours 6 O at 2.18–2.39 Å
Tb ×4 at 0.0965 0.2500 0.8915; neighbours 7 O at 2.25–2.87 Å
O ×4 at 0.9856 0.7500 0.2887; neighbours 3 Tb at 2.18–2.25 Å, 2 Ca at 2.44–3.02 Å
O ×4 at 0.0676 0.2500 0.0854; neighbours 3 Tb at 2.29–2.34 Å, 2 Ca at 2.53 Å
O ×4 at 0.1454 0.7500 0.5113; neighbours 4 Tb at 2.39–2.87 Å, 2 Ca at 2.55 Å
O ×4 at 0.2257 0.7500 0.8070; neighbours 3 Tb at 2.21–2.33 Å, 2 Ca at 2.55 Å
Volume 96.4 Å³ per formula unit, formation energy -3.631 eV/atom

### CaPtGa
Space group Pnma (No. 62), 12 atoms in the conventional cell
Cell: a = 7.102 Å, b = 4.386 Å, c = 7.541 Å
Ca ×4 at 0.9890 0.7500 0.6879; neighbours 6 Pt at 2.98–3.49 Å, 6 Ga at 3.09–3.29 Å, 6 Ca at 3.59–4.39 Å
Ga ×4 at 0.8355 0.7500 0.0765; neighbours 4 Pt at 2.58–2.64 Å, 6 Ca at 3.09–3.29 Å
Pt ×4 at 0.7055 0.7500 0.3966; neighbours 4 Ga at 2.58–2.64 Å, 6 Ca at 2.98–3.49 Å
Volume 58.7 Å³ per formula unit, formation energy -0.871 eV/atom

### Ca5Cu2N4
Space group P4/ncc (No. 130), 44 atoms in the conventional cell, origin choice 2
Cell: a = 7.952 Å, c = 12.439 Å
Ca ×4 at 0.7500 0.7500 0.3635; neighbours 4 N at 2.61 Å
Ca ×16 at 0.1338 0.5777 0.4108; neighbours 4 N at 2.38–2.54 Å
Cu ×8 at 0.0920 0.9080 0.2500; neighbours 2 N at 1.87 Å
N ×16 at 0.6352 0.0528 0.3956; neighbours 1 Cu at 1.87 Å, 5 Ca at 2.38–2.61 Å
Volume 196.6 Å³ per formula unit, formation energy -0.694 eV/atom
Same arrangement of atoms: Sr5Fe2N4, Ca5Fe2N4, Li2Ca5N4, Ca5Co2N4

### Li4Sc3InSi8O24
Space group P1 (No. 1), 40 atoms in the conventional cell
Cell: a = 6.617 Å, b = 7.369 Å, c = 9.510 Å, α = 102.53 °, β = 101.50 °, γ = 96.49 °
Li ×1 at 0.7446 0.2512 0.4978; neighbours 4 O at 2.04 Å
Li ×1 at 0.7461 0.7534 0.9976; neighbours 4 O at 2.03–2.05 Å
Li ×1 at 0.2555 0.7455 0.5003; neighbours 4 O at 2.01–2.04 Å
Li ×1 at 0.2549 0.2491 0.0050; neighbours 4 O at 2.01–2.04 Å
Sc ×1 at 0.3956 0.4277 0.3226; neighbours 6 O at 2.01–2.21 Å
Sc ×1 at 0.6068 0.0726 0.1791; neighbours 6 O at 2.01–2.21 Å
Sc ×1 at 0.6064 0.5707 0.6774; neighbours 6 O at 2.01–2.21 Å
In ×1 at 0.3930 0.9280 0.8217; neighbours 6 O at 2.07–2.24 Å
Si ×1 at 0.8860 0.9975 0.7819; neighbours 4 O at 1.59–1.64 Å
Si ×1 at 0.8882 0.4957 0.2811; neighbours 4 O at 1.60–1.64 Å
Si ×1 at 0.2847 0.1667 0.5532; neighbours 4 O at 1.59–1.64 Å
Si ×1 at 0.2850 0.6682 0.0558; neighbours 4 O at 1.60–1.64 Å
Si ×1 at 0.1119 0.0057 0.2175; neighbours 4 O at 1.60–1.64 Å
Si ×1 at 0.1132 0.5014 0.7188; neighbours 4 O at 1.60–1.64 Å
Si ×1 at 0.7167 0.8319 0.4458; neighbours 4 O at 1.60–1.64 Å
Si ×1 at 0.7126 0.3340 0.9451; neighbours 4 O at 1.60–1.64 Å
O ×1 at 0.8446 0.7086 0.3407; neighbours 2 Si at 1.63 Å
O ×1 at 0.8338 0.2084 0.8364; neighbours 2 Si at 1.63 Å
O ×1 at 0.1272 0.0589 0.3952; neighbours 2 Si at 1.63 Å
O ×1 at 0.1325 0.5553 0.8970; neighbours 2 Si at 1.63 Å
O ×1 at 0.1609 0.2890 0.6624; neighbours 2 Si at 1.63 Å
O ×1 at 0.1564 0.7925 0.1597; neighbours 2 Si at 1.63 Å
O ×1 at 0.8717 0.9438 0.6042; neighbours 2 Si at 1.63 Å
O ×1 at 0.8688 0.4461 0.1027; neighbours 2 Si at 1.63 Å
O ×1 at 0.1165 0.9964 0.8715; neighbours 1 Si at 1.59 Å, 1 Li at 2.01 Å, 1 In at 2.07 Å
O ×1 at 0.1213 0.4879 0.3632; neighbours 1 Si at 1.60 Å, 1 Sc at 2.01 Å, 1 Li at 2.04 Å
O ×1 at 0.3757 0.0073 0.6244; neighbours 1 Si at 1.59 Å, 1 Li at 2.01 Å, 1 In at 2.07 Å
O ×1 at 0.3747 0.5142 0.1349; neighbours 1 Si at 1.60 Å, 1 Sc at 2.01 Å, 1 Li at 2.04 Å
O ×1 at 0.8791 0.0129 0.1341; neighbours 1 Si at 1.60 Å, 1 Sc at 2.01 Å, 1 Li at 2.05 Å
O ×1 at 0.8796 0.5072 0.6362; neighbours 1 Si at 1.60 Å, 1 Sc at 2.01 Å, 1 Li at 2.04 Å
O ×1 at 0.6271 0.9865 0.3672; neighbours 1 Si at 1.60 Å, 1 Sc at 2.01 Å, 1 Li at 2.04 Å
O ×1 at 0.6231 0.4889 0.8669; neighbours 1 Si at 1.60 Å, 1 Sc at 2.01 Å, 1 Li at 2.05 Å
O ×1 at 0.7053 0.8469 0.8096; neighbours 1 Si at 1.64 Å, 1 Li at 2.03 Å, 1 Sc at 2.10 Å, 1 In at 2.23 Å
O ×1 at 0.7052 0.3486 0.3098; neighbours 1 Si at 1.64 Å, 1 Li at 2.05 Å, 2 Sc at 2.09–2.21 Å
O ×1 at 0.4610 0.3187 0.5225; neighbours 1 Si at 1.64 Å, 1 Li at 2.04 Å, 2 Sc at 2.10–2.20 Å
O ×1 at 0.4630 0.8186 0.0253; neighbours 1 Si at 1.64 Å, 1 Li at 2.04 Å, 1 Sc at 2.10 Å, 1 In at 2.24 Å
O ×1 at 0.2975 0.1520 0.1910; neighbours 1 Si at 1.64 Å, 1 Li at 2.03 Å, 2 Sc at 2.10–2.21 Å
O ×1 at 0.2946 0.6471 0.6870; neighbours 1 Si at 1.64 Å, 1 Li at 2.04 Å, 1 In at 2.14 Å, 1 Sc at 2.21 Å
O ×1 at 0.5413 0.6800 0.4773; neighbours 1 Si at 1.64 Å, 1 Li at 2.04 Å, 2 Sc at 2.10–2.21 Å
O ×1 at 0.5377 0.1854 0.9802; neighbours 1 Si at 1.64 Å, 1 Li at 2.03 Å, 1 In at 2.14 Å, 1 Sc at 2.21 Å
Volume 437.6 Å³ per formula unit, formation energy -3.187 eV/atom